# BaO with oxides of the pnictogens (computed, from a machine-learned potential, ±0.15 eV)

element  reaction               reaction energy per formula unit formed (eV)
P        P2O5 + BaO → BaP2O6    -4.34
As       As2O5 + BaO → BaAs2O6  -3.23
Sb       Sb2O5 + BaO → BaSb2O6  -3.28